Crystal structures (computed, from a machine-learned potential, ±0.03 eV per atom)

KPrP4O12
Space group P2_1 (No. 4), 36 atoms in the conventional cell
Cell: a = 7.250 Å, b = 8.427 Å, c = 7.993 Å, β = 92.03 °
K ×2 at 0.7285 0.3072 0.2789; neighbours 8 O at 2.77–3.11 Å
Pr ×2 at 0.2341 0.1198 0.2427; neighbours 8 O at 2.38–2.51 Å
P ×2 at 0.9974 0.2672 0.6195; neighbours 4 O at 1.48–1.59 Å
P ×2 at 0.5649 0.2425 0.8993; neighbours 4 O at 1.48–1.59 Å
P ×2 at 0.3771 0.3748 0.6022; neighbours 4 O at 1.48–1.60 Å
P ×2 at 0.8972 0.0411 0.8954; neighbours 4 O at 1.48–1.60 Å
O ×2 at 0.4555 0.2382 0.7236; neighbours 2 P at 1.59 Å
O ×2 at 0.6857 0.0875 0.8703; neighbours 2 P at 1.59 Å
O ×2 at 0.5385 0.0289 0.3493; neighbours 1 P at 1.48 Å, 1 Pr at 2.46 Å, 1 K at 2.79 Å
O ×2 at 0.3894 0.3179 0.4276; neighbours 1 P at 1.48 Å, 1 Pr at 2.47 Å, 1 K at 2.77 Å
O ×2 at 0.1676 0.3824 0.6535; neighbours 2 P at 1.59 Å
O ×2 at 0.8275 0.3657 0.6111; neighbours 1 P at 1.48 Å, 1 Pr at 2.49 Å, 1 K at 2.77 Å
O ×2 at 0.3156 0.8838 0.0748; neighbours 1 P at 1.48 Å, 1 Pr at 2.48 Å, 1 K at 2.91 Å
O ×2 at 0.0815 0.3812 0.1784; neighbours 1 P at 1.48 Å, 1 Pr at 2.51 Å, 1 K at 2.78 Å
O ×2 at 0.9587 0.0703 0.0720; neighbours 1 P at 1.49 Å, 1 Pr at 2.41 Å, 1 K at 3.11 Å
O ×2 at 0.0085 0.1661 0.7870; neighbours 2 P at 1.59 Å
O ×2 at 0.4344 0.2113 0.0344; neighbours 1 P at 1.48 Å, 1 Pr at 2.38 Å, 1 K at 2.95 Å
O ×2 at 0.0299 0.1643 0.4726; neighbours 1 P at 1.49 Å, 1 Pr at 2.43 Å, 1 K at 2.90 Å
Volume 244.0 Å³ per formula unit, formation energy -49.95 eV per formula unit

K2PrZrP3O12
Space group P2_13 (No. 198), 76 atoms in the conventional cell
Cell: a = 10.444 Å
K ×4 at 0.5745 0.5745 0.5745; neighbours 9 O at 2.80–3.23 Å
K ×4 at 0.6949 0.1949 0.3051; neighbours 9 O at 2.97–3.48 Å
Pr ×4 at 0.4250 0.9250 0.5750; neighbours 6 O at 2.34–2.36 Å
Zr ×4 at 0.3532 0.3532 0.3532; neighbours 6 O at 2.06–2.08 Å
P ×12 at 0.0434 0.2494 0.3812; neighbours 4 O at 1.52–1.55 Å
O ×12 at 0.6237 0.8379 0.5132; neighbours 1 P at 1.52 Å, 1 Pr at 2.36 Å, 1 K at 2.87 Å
O ×12 at 0.3545 0.7186 0.5236; neighbours 1 P at 1.52 Å, 1 Pr at 2.34 Å, 2 K at 2.80–3.48 Å
O ×12 at 0.0862 0.8129 0.7623; neighbours 1 P at 1.55 Å, 1 Zr at 2.08 Å, 1 K at 2.97 Å
O ×12 at 0.5064 0.9770 0.2077; neighbours 1 P at 1.54 Å, 1 Zr at 2.06 Å, 2 K at 3.18–3.23 Å
Volume 284.8 Å³ per formula unit, formation energy -57.71 eV per formula unit